Lowest-energy products of mixtures of solids, 0 K (calculated, machine-learned potential)

2 KCl + PrCl3 -> K2PrCl5
Formation energies (eV): KCl -4.53; PrCl3 -10.79; K2PrCl5 -20.18.
ΔE = 1×(-20.18) − 2×(-4.53) − 1×(-10.79) = -0.33 ± 0.06 eV

Y2Se3 + 2 La -> Y + 2 LaSe + YSe
Formation energies (eV): Y2Se3 -10.9827; La 0.0000; Y 0.0000; LaSe -4.4231; YSe -4.0718.
ΔE = 1×(0.0000) + 2×(-4.4231) + 1×(-4.0718) − 1×(-10.9827) − 2×(0.0000) ≈ -1.94 ± 0.3 eV

DyBr3 + PaBr5: no products of lower energy found

RuO2 + GeO2: no products of lower energy found

2 Li3N + Hf3N4 -> 3 Li2HfN2
Formation energies (eV): Li3N -1.739; Hf3N4 -12.344; Li2HfN2 -6.494.
ΔE = 3×(-6.494) − 2×(-1.739) − 1×(-12.344) ≈ -3.66 ± 0.5 eV

Rh2O3 + 2 Bi -> 2 Rh + Bi2O3
Formation energies (eV): Rh2O3 -4.28; Bi 0.00; Rh 0.00; Bi2O3 -5.92.
ΔE = 2×(0.00) + 1×(-5.92) − 1×(-4.28) − 2×(0.00) = -1.64 ± 0.14 eV

---

K3ZCl6 (Fm-3m), Z = Ce, Nd, Gd, Tb and Lu (±0.03 eV/atom)

| compound | a (Å) | Z–Cl distance (Å) | formation energy from the elements (eV/atom) |
| --- | --- | --- | --- |
| K3CeCl6 | 11.240 | 2.71 | −2.332 |
| K3NdCl6 | 11.169 | 2.68 | −2.328 |
| K3GdCl6 | 11.064 | 2.63 | −2.338 |
| K3TbCl6 | 11.029 | 2.62 | −2.348 |
| K3LuCl6 | 10.882 | 2.55 | −2.359 |

---

Lowest-energy products of mixtures of solids, 0 K

KCl + Os: no products of lower energy found

Li2Te + Ag2Te: no products of lower energy found

---

Crystal structure (±0.03 eV per atom)

K2CuCl4O2
Space group I4/mmm (No. 139), 18 atoms in the conventional cell
Cell: a = 7.486 Å, c = 7.676 Å
K ×4 at 0.5000 0.0000 0.7500; neighbours 8 Cl at 3.29 Å
Cu ×2 at 0.0000 0.0000 0.0000; neighbours 4 Cl at 2.26 Å
Cl ×8 at 0.7866 0.2134 0.0000; neighbours 1 Cu at 2.26 Å, 4 K at 3.29 Å
O ×4 at 0.5000 0.5000 0.0783; neighbours 1 O at 1.20 Å
Volume 215.1 Å³ per formula unit, formation energy -11.20 eV per formula unit

---

Reaction energies between solids at 0 K

6 KCl + Sc2Se3 → 3 K2Se + 2 ScCl3   558 ± 50 kJ/mol
Na2Se + Ag2O → Na2O + Ag2Se   -53 ± 17 kJ/mol
3 Li2Se + 2 ScF3 → 6 LiF + Sc2Se3   -102 ± 50 kJ/mol
2 Sr3N2 + 3 HfF4 → 6 SrF2 + Hf3N4   -2187 ± 80 kJ/mol
6 CaI2 + Zr3N4 → 2 Ca3N2 + 3 ZrI4   2052 ± 80 kJ/mol
MgS + ZnI2 → MgI2 + ZnS   -15 ± 11 kJ/mol
2 RbF + CdSe → Rb2Se + CdF2   193 ± 17 kJ/mol
Na3N + NdCl3 → 3 NaCl + NdN   -584 ± 30 kJ/mol

---

Polymorphs of K2CoCl4 (±5 kJ/mol)

1) P2_1/c, 192.2 Å³ per formula unit, energy above the lowest 0.0 kJ/mol; a = 6.764 Å, b = 9.443 Å, c = 12.560 Å, β = 106.6 °
   K: 7 Cl at 3.08–3.43 Å
   Co: 4 Cl at 2.26–2.28 Å
   Cl: 1 Co at 2.26–2.28 Å, 3 to 4 K at 3.08–3.43 Å

2) Cc, 193.5 Å³ per formula unit, energy above the lowest 3.0 kJ/mol; a = 14.340 Å, b = 24.392 Å, c = 26.549 Å, β = 90.1 °
   K: 6 to 8 Cl at 3.04–3.95 Å
   Co: 4 Cl at 2.24–2.30 Å
   Cl: 1 Co at 2.24–2.30 Å, 3 to 5 K at 3.04–3.95 Å

3) Pna2_1, 193.5 Å³ per formula unit, energy above the lowest 3.3 kJ/mol; a = 26.519 Å, b = 12.216 Å, c = 7.168 Å
   K: 6 to 8 Cl at 3.05–3.99 Å
   Co: 4 Cl at 2.24–2.29 Å
   Cl: 1 Co at 2.24–2.29 Å, 3 to 5 K at 3.05–3.99 Å

---

Coordination of K by Cl alone, 620 crystal sites

neighbours  share
12          35%
8           24%
6           18%
9           9%
10          8%
7           6%
other       1%

---

Reaction energies between solids at 0 K

KCl + ICl -> KICl2   -11 ± 3 kJ/mol
BaO + 3 Ag2O -> Ag6BaO4   -69 ± 18 kJ/mol
BeF2 + PbF2 -> BePbF4   11 ± 4 kJ/mol
3 BaO + Y2O3 -> Ba3Y2O6   43 ± 18 kJ/mol
KF + 2 HF -> KH2F3   -68 ± 19 kJ/mol
2 GeS2 + Tl2S -> Tl2Ge2S5   -61 ± 20 kJ/mol
7 Ta2O5 + Dy2O3 -> 2 DyTa7O19   -226 ± 60 kJ/mol
2 ReCl4 + PCl5 -> Re2PCl13   -79 ± 11 kJ/mol